Crystal structures (calculated, machine-learned potential, ±0.05 eV/atom)

### Na4Al3HSi3O13
Space group R3c (No. 161), 144 atoms in the conventional cell
Cell: a = 12.335 Å, c = 14.975 Å
Na ×18 at 0.1087 0.8920 0.0490
Na ×6 at 0.3333 0.6667 0.5185
Al ×18 at 0.2491 0.9990 0.2489
Si ×18 at 0.9998 0.7508 0.2490
H ×6 at 0.3333 0.6667 0.2448
O ×6 at 0.3333 0.6667 0.6804
O ×18 at 0.3341 0.9470 0.3105
O ×18 at 0.0475 0.6690 0.3036
O ×18 at 0.4222 0.8553 0.4307
O ×18 at 0.5183 0.0460 0.1176
Volume 328.9 Å³ per formula unit, formation energy −2.934 eV/atom

---

### NaAlH2Si2O7
Space group C2/c (No. 15), 208 atoms in the conventional cell
Cell: a = 19.298 Å, b = 13.760 Å, c = 13.503 Å, β = 134.11 °
Na ×8 at 0.8430 0.7692 0.8181
Na ×4 at 0.0000 0.8821 0.7500
Na ×4 at 0.5000 0.0904 0.2500
Al ×8 at 0.6218 0.4103 0.4619
Al ×8 at 0.8743 0.5904 0.7125
Si ×8 at 0.9147 0.8325 0.2902
Si ×8 at 0.6563 0.6303 0.5636
Si ×8 at 0.8376 0.6298 0.2454
Si ×8 at 0.9243 0.6668 0.5444
H ×8 at 0.6437 0.5354 0.2812
H ×8 at 0.0685 0.7096 0.4502
H ×8 at 0.9313 0.6193 0.9847
H ×8 at 0.9413 0.9361 0.8682
O ×8 at 0.6175 0.4025 0.3299
O ×8 at 0.6064 0.5331 0.4731
O ×8 at 0.7234 0.6380 0.1185
O ×8 at 0.7680 0.6430 0.6491
O ×8 at 0.8929 0.7188 0.2433
O ×8 at 0.0295 0.8412 0.4255
O ×8 at 0.6452 0.6369 0.6716
O ×8 at 0.6085 0.5917 0.2224
O ×8 at 0.9069 0.7827 0.5506
O ×8 at 0.8574 0.6415 0.3830
O ×8 at 0.4036 0.1451 0.0173
O ×8 at 0.8930 0.6026 0.6056
O ×8 at 0.0375 0.6538 0.6315
O ×8 at 0.3835 0.0326 0.2475
Volume 160.9 Å³ per formula unit, formation energy −2.675 eV/atom

---

### Na2Al2H4Si3O12
Space group P1 (No. 1), 46 atoms in the conventional cell
Cell: a = 7.213 Å, b = 9.337 Å, c = 10.076 Å, α = 116.43 °, β = 92.21 °, γ = 93.27 °
Na ×1 at 0.1393 0.3679 0.8881
Na ×1 at 0.5980 0.8729 0.7742
Na ×1 at 0.4627 0.7726 0.3745
Na ×1 at 0.0752 0.7492 0.7610
Al ×1 at 0.0678 0.3623 0.4408
Al ×1 at 0.2719 0.0672 0.4101
Al ×1 at 0.5645 0.4135 0.9576
Al ×1 at 0.0499 0.7532 0.1556
Si ×1 at 0.6848 0.9411 0.1693
Si ×1 at 0.4316 0.5132 0.6321
Si ×1 at 0.9451 0.0716 0.0294
Si ×1 at 0.3527 0.0774 0.6969
Si ×1 at 0.3649 0.7081 0.9631
Si ×1 at 0.8917 0.4242 0.1459
H ×1 at 0.1228 0.1794 0.3526
H ×1 at 0.7226 0.4908 0.5819
H ×1 at 0.1272 0.0536 0.0880
H ×1 at 0.4570 0.3740 0.6569
H ×1 at 0.7733 0.5937 0.9518
H ×1 at 0.8891 0.4722 0.7758
H ×1 at 0.0738 0.0090 0.7759
H ×1 at 0.7824 0.5831 0.4600
O ×1 at 0.2660 0.4869 0.5103
O ×1 at 0.4939 0.9516 0.6101
O ×1 at 0.3848 0.6650 0.7865
O ×1 at 0.6297 0.5666 0.5841
O ×1 at 0.6043 0.0003 0.3358
O ×1 at 0.4351 0.2364 0.8475
O ×1 at 0.8974 0.3813 0.5658
O ×1 at 0.0283 0.5574 0.1374
O ×1 at 0.5114 0.8655 0.0444
O ×1 at 0.8216 0.8058 0.1513
O ×1 at 0.9351 0.4333 0.3219
O ×1 at 0.4787 0.1281 0.3523
O ×1 at 0.7468 0.4819 0.8807
O ×1 at 0.8812 0.9412 0.8685
O ×1 at 0.9049 0.5986 0.4258
O ×1 at 0.9693 0.2546 0.0407
O ×1 at 0.6744 0.4306 0.1238
O ×1 at 0.1990 0.9795 0.7522
O ×1 at 0.7944 0.0889 0.1544
O ×1 at 0.1512 0.7396 0.9933
O ×1 at 0.2387 0.1465 0.5965
O ×1 at 0.2000 0.8716 0.3053
O ×1 at 0.4106 0.5635 0.0001
O ×1 at 0.9952 0.4752 0.7134
Volume 302.6 Å³ per formula unit, formation energy −2.139 eV/atom

---

### Na2Al2H4Si3O12
Space group Fdd2 (No. 43), 184 atoms in the conventional cell
Cell: a = 18.208 Å, b = 18.545 Å, c = 6.566 Å
Na ×16 at 0.5297 0.2807 0.3683
Al ×16 at 0.7133 0.3445 0.3660
Si ×8 at 0.7500 0.2500 0.7506
Si ×16 at 0.5975 0.4618 0.3733
H ×16 at 0.6984 0.3943 0.7886
H ×16 at 0.6473 0.4392 0.9322
O ×16 at 0.7275 0.3192 0.6178
O ×16 at 0.6812 0.4332 0.3604
O ×16 at 0.6517 0.2859 0.2507
O ×16 at 0.5447 0.4023 0.4762
O ×16 at 0.5703 0.4774 0.1400
O ×16 at 0.6940 0.4398 0.8622
Volume 277.1 Å³ per formula unit, formation energy −2.631 eV/atom

---

### NiAl2Zr6H10
Space group P-62c (No. 190), 38 atoms in the conventional cell
Cell: a = 8.023 Å, c = 7.110 Å
Zr ×6 at 0.5788 0.6266 0.7500
Zr ×6 at 0.2628 0.2628 0.0000
Al ×4 at 0.6667 0.3333 0.9484
Ni ×2 at 0.0000 0.0000 0.7500
H ×6 at 0.8789 0.1202 0.7500
H ×6 at 0.5922 0.8870 0.7500
H ×6 at 0.7237 0.7237 0.0000
H ×2 at 0.0000 0.0000 0.0000
Volume 198.2 Å³ per formula unit, formation energy −0.483 eV/atom
Same arrangement of atoms: Al2FeZr6H10, FeZr6Sn2H10, CoAl2Zr6H10, CoGa2Zr6H10

---

### AlHO2
Space group Pmn2_1 (No. 31), 8 atoms in the conventional cell
Cell: a = 2.831 Å, b = 4.682 Å, c = 4.208 Å
Al ×2 at 0.5000 0.2291 0.4965
H ×2 at 0.5000 0.7210 0.5356
O ×2 at 0.5000 0.5969 0.7331
O ×2 at 0.5000 0.9051 0.2348
Volume 27.9 Å³ per formula unit, formation energy −2.605 eV/atom

---

### AlH3O3
Space group Pna2_1 (No. 33), 28 atoms in the conventional cell
Cell: a = 5.111 Å, b = 5.027 Å, c = 7.220 Å
Al ×4 at 0.5025 0.4982 0.4913
H ×4 at 0.8000 0.7870 0.7400
H ×4 at 0.5433 0.9625 0.0107
H ×4 at 0.8263 0.3306 0.7938
O ×4 at 0.9635 0.8853 0.7381
O ×4 at 0.8093 0.3230 0.9288
O ×4 at 0.3254 0.1702 0.5474
Volume 46.4 Å³ per formula unit, formation energy −1.991 eV/atom

---

### Al5HO8
Space group P6_3mc (No. 186), 28 atoms in the conventional cell
Cell: a = 5.667 Å, c = 8.633 Å
Al ×6 at 0.1735 0.3469 0.3774
Al ×2 at 0.6667 0.3333 0.1728
Al ×2 at 0.3333 0.6667 0.0472
H ×2 at 0.0000 0.0000 0.3657
O ×2 at 0.0000 0.0000 0.9802
O ×6 at 0.5165 0.0330 0.0126
O ×6 at 0.8301 0.6602 0.2789
O ×2 at 0.3333 0.6667 0.2607
Volume 120.0 Å³ per formula unit, formation energy −2.988 eV/atom